## Polymorphs of CaMn8O13F3 (calculated, machine-learned potential, ±7 meV/atom)

1) P1, 270.8 Å³ per formula unit, relative energy 23 meV/atom; a = 5.883 Å, b = 6.457 Å, c = 7.283 Å, α = 91.8 °, β = 101.5 °, γ = 91.6 °
   Ca: 5 O at 2.22–2.34 Å, 2 F at 2.45–2.47 Å
   Mn: 4 to 5 O at 1.77–2.28 Å, 0 to 2 F at 2.02–2.54 Å, 0 to 1 Mn at 2.80 Å
   O: 2 to 3 Mn at 1.77–2.28 Å, 0 to 1 Ca at 2.22–2.34 Å
   F: 2 to 3 Mn at 2.02–2.54 Å, 0 to 1 Ca at 2.45–2.47 Å
2) P1, 285.7 Å³ per formula unit, relative energy 0 meV/atom; a = 5.428 Å, b = 7.155 Å, c = 7.615 Å, α = 84.5 °, β = 78.9 °, γ = 80.7 °
   Ca: 7 O at 2.22–3.13 Å, 1 F at 2.36 Å
   Mn: 3 to 5 O at 1.79–2.49 Å, 0 to 2 F at 1.91–2.35 Å, 0 to 2 Mn at 2.70–2.81 Å
   O: 2 to 4 Mn at 1.79–2.49 Å, 0 to 2 Ca at 2.22–3.13 Å
   F: 2 to 3 Mn at 1.91–2.35 Å, 0 to 1 Ca at 2.36 Å
3) P1, 259.9 Å³ per formula unit, relative energy 70 meV/atom; a = 5.712 Å, b = 6.632 Å, c = 6.995 Å, α = 94.8 °, β = 99.4 °, γ = 93.0 °
   Ca: 2 F at 2.16–2.46 Å, 7 O at 2.19–3.14 Å
   Mn: 4 to 5 O at 1.70–2.24 Å, 0 to 2 F at 1.87–2.19 Å, 0 to 3 Mn at 2.70–2.77 Å
   O: 1 to 3 Mn at 1.70–2.24 Å, 0 to 1 Ca at 2.19–3.14 Å
   F: 2 to 3 Mn at 1.87–2.19 Å, 0 to 1 Ca at 2.16–2.46 Å
4) P1, 257.0 Å³ per formula unit, relative energy 51 meV/atom; a = 5.636 Å, b = 6.649 Å, c = 6.936 Å, α = 83.9 °, β = 84.6 °, γ = 86.8 °
   Ca: 1 F at 2.13 Å, 7 O at 2.14–2.87 Å
   Mn: 4 to 6 O at 1.81–2.42 Å, 0 to 2 F at 1.90–2.22 Å, 0 to 2 Mn at 2.70–2.77 Å
   O: 2 to 4 Mn at 1.81–2.42 Å, 0 to 1 Ca at 2.14–2.87 Å
   F: 2 to 3 Mn at 1.90–2.22 Å, 0 to 1 Ca at 2.13 Å